# Relaxed crystal structure (computed, machine-learned potential, ±0.7 kcal/mol per atom)

### NaZn2Se2O7
Space group Pnma (No. 62), 48 atoms in the conventional cell
Cell: a = 12.922 Å, b = 6.247 Å, c = 8.354 Å
Na ×4 at 0.2515 0.2500 0.1389; neighbours 4 O at 2.28–2.41 Å
Zn ×4 at 0.1132 0.2500 0.7946; neighbours 6 O at 2.01–2.20 Å
Zn ×4 at 0.0000 0.0000 0.5000; neighbours 6 O at 1.99–2.14 Å
Se ×4 at 0.3336 0.2500 0.7683; neighbours 3 O at 1.68–1.75 Å
Se ×4 at 0.4715 0.2500 0.3793; neighbours 3 O at 1.69 Å
O ×4 at 0.0888 0.2500 0.0317; neighbours 1 Se at 1.69 Å, 1 Zn at 2.01 Å, 1 Na at 2.29 Å
O ×8 at 0.2482 0.0496 0.7947; neighbours 1 Se at 1.68 Å, 1 Zn at 2.15 Å, 1 Na at 2.28 Å
O ×8 at 0.0180 0.5371 0.7536; neighbours 1 Se at 1.70 Å, 2 Zn at 2.14–2.20 Å
O ×4 at 0.3953 0.2500 0.9545; neighbours 1 Se at 1.75 Å, 2 Zn at 2.10 Å, 1 Na at 2.41 Å
O ×4 at 0.0902 0.2500 0.5496; neighbours 3 Zn at 1.99–2.07 Å
Volume 168.6 Å³ per formula unit, formation energy −354 kcal/mol